Crystal structures (computed, from a machine-learned potential, ±0.03 eV/atom)

LiTa2Te4Br10O
Space group P1 (No. 1), 18 atoms in the conventional cell
Cell: a = 6.774 Å, b = 9.086 Å, c = 9.210 Å, α = 79.93 °, β = 83.40 °, γ = 74.37 °
Li ×1 at 0.6447 0.9968 0.5634; neighbours 4 Br at 2.46–2.56 Å
Ta ×1 at 0.4836 0.3695 0.3627; neighbours 1 O at 1.91 Å, 5 Br at 2.45–2.56 Å
Ta ×1 at 0.5051 0.6289 0.6360; neighbours 1 O at 1.86 Å, 5 Br at 2.46–2.68 Å
Te ×1 at 0.9237 0.8192 0.0115; neighbours 2 Te at 2.72 Å
Te ×1 at 0.0978 0.1902 0.9979; neighbours 2 Te at 2.73 Å
Te ×1 at 0.1819 0.9059 0.1674; neighbours 2 Te at 2.73 Å
Te ×1 at 0.8233 0.1081 0.8530; neighbours 2 Te at 2.72 Å
Br ×1 at 0.4689 0.1728 0.1996; neighbours 1 Ta at 2.56 Å
Br ×1 at 0.6485 0.5171 0.1598; neighbours 1 Ta at 2.45 Å
Br ×1 at 0.1336 0.5250 0.3013; neighbours 1 Ta at 2.48 Å
Br ×1 at 0.8353 0.1964 0.4317; neighbours 1 Ta at 2.56 Å, 1 Li at 2.56 Å
Br ×1 at 0.6637 0.7898 0.4181; neighbours 1 Li at 2.46 Å, 1 Ta at 2.58 Å
Br ×1 at 0.3225 0.2087 0.5770; neighbours 1 Li at 2.50 Å, 1 Ta at 2.56 Å
Br ×1 at 0.1605 0.8010 0.5837; neighbours 1 Ta at 2.48 Å
Br ×1 at 0.8620 0.4789 0.7021; neighbours 1 Ta at 2.52 Å
Br ×1 at 0.3595 0.4883 0.8565; neighbours 1 Ta at 2.46 Å
Br ×1 at 0.5477 0.8338 0.7997; neighbours 1 Li at 2.54 Å, 1 Ta at 2.68 Å
O ×1 at 0.4960 0.4980 0.5038; neighbours 2 Ta at 1.86–1.91 Å
Volume 536.1 Å³ per formula unit, formation energy -0.962 eV/atom

Rb2LiPrBr6
Space group Fm-3m (No. 225), 40 atoms in the conventional cell
Cell: a = 10.995 Å
Rb ×8 at 0.2500 0.2500 0.7500; neighbours 12 Br at 3.89 Å
Li ×4 at 0.0000 0.0000 0.5000; neighbours 6 Br at 2.66 Å
Pr ×4 at 0.5000 0.5000 0.0000; neighbours 6 Br at 2.84 Å
Br ×24 at 0.7582 0.0000 0.5000; neighbours 1 Li at 2.66 Å, 1 Pr at 2.84 Å, 4 Rb at 3.89 Å
Volume 332.3 Å³ per formula unit, formation energy -2.030 eV/atom

RbLiBr2
Space group Cmcm (No. 63), 16 atoms in the conventional cell
Cell: a = 4.312 Å, b = 14.955 Å, c = 7.542 Å
Rb ×4 at 0.0000 0.1266 0.2500; neighbours 8 Br at 3.42–3.91 Å
Li ×4 at 0.0000 0.3921 0.2500; neighbours 4 Br at 2.48–2.53 Å
Br ×4 at 0.5000 0.3038 0.2500; neighbours 2 Li at 2.53 Å, 4 Rb at 3.42–3.91 Å
Br ×4 at 0.5000 0.0000 0.0000; neighbours 2 Li at 2.48 Å, 4 Rb at 3.43 Å
Volume 121.6 Å³ per formula unit, formation energy -1.903 eV/atom

Rb2LiSbBr6
Space group Fm-3m (No. 225), 40 atoms in the conventional cell
Cell: a = 10.830 Å
Rb ×8 at 0.7500 0.2500 0.2500; neighbours 12 Br at 3.83 Å
Li ×4 at 0.5000 0.0000 0.0000; neighbours 6 Br at 2.66 Å
Sb ×4 at 0.0000 0.0000 0.0000; neighbours 6 Br at 2.76 Å
Br ×24 at 0.7544 0.0000 0.5000; neighbours 1 Li at 2.66 Å, 1 Sb at 2.76 Å, 4 Rb at 3.83 Å
Volume 317.6 Å³ per formula unit, formation energy -1.415 eV/atom

Rb2LiTaBr6
Space group Fm-3m (No. 225), 40 atoms in the conventional cell
Cell: a = 10.572 Å
Rb ×8 at 0.7500 0.2500 0.2500; neighbours 12 Br at 3.74 Å
Li ×4 at 0.0000 0.0000 0.5000; neighbours 6 Br at 2.67 Å
Ta ×4 at 0.5000 0.0000 0.5000; neighbours 6 Br at 2.61 Å
Br ×24 at 0.7471 0.0000 0.5000; neighbours 1 Ta at 2.61 Å, 1 Li at 2.67 Å, 4 Rb at 3.74 Å
Volume 295.4 Å³ per formula unit, formation energy -1.482 eV/atom

Rb2LiTlBr6
Space group Fm-3m (No. 225), 40 atoms in the conventional cell
Cell: a = 10.718 Å
Rb ×8 at 0.7500 0.2500 0.7500; neighbours 12 Br at 3.79 Å
Li ×4 at 0.5000 0.5000 0.0000; neighbours 6 Br at 2.67 Å
Tl ×4 at 0.5000 0.0000 0.0000; neighbours 6 Br at 2.69 Å
Br ×24 at 0.7512 0.0000 0.0000; neighbours 1 Li at 2.67 Å, 1 Tl at 2.69 Å, 4 Rb at 3.79 Å
Volume 307.8 Å³ per formula unit, formation energy -1.381 eV/atom

Rb2LiYBr6
Space group Fm-3m (No. 225), 40 atoms in the conventional cell
Cell: a = 10.826 Å
Rb ×8 at 0.7500 0.2500 0.2500; neighbours 12 Br at 3.83 Å
Li ×4 at 0.5000 0.0000 0.0000; neighbours 6 Br at 2.66 Å
Y ×4 at 0.5000 0.5000 0.0000; neighbours 6 Br at 2.75 Å
Br ×24 at 0.2539 0.0000 0.0000; neighbours 1 Li at 2.66 Å, 1 Y at 2.75 Å, 4 Rb at 3.83 Å
Volume 317.2 Å³ per formula unit, formation energy -2.060 eV/atom

LiSm2Br5
Space group C2/c (No. 15), 32 atoms in the conventional cell
Cell: a = 16.342 Å, b = 7.033 Å, c = 7.775 Å, β = 95.92 °
Li ×4 at 0.2500 0.2500 0.0000; neighbours 6 Br at 2.68–2.83 Å
Sm ×8 at 0.3955 0.2734 0.4299; neighbours 8 Br at 3.03–3.34 Å
Br ×4 at 0.0000 0.9297 0.7500; neighbours 4 Sm at 3.07–3.12 Å
Br ×8 at 0.2781 0.4324 0.6877; neighbours 2 Li at 2.68–2.83 Å, 3 Sm at 3.12–3.28 Å
Br ×8 at 0.0908 0.3690 0.9336; neighbours 1 Li at 2.73 Å, 3 Sm at 3.03–3.34 Å
Volume 222.2 Å³ per formula unit, formation energy -2.203 eV/atom